Relaxed crystal structure (computed, ±0.7 kcal/mol per atom)

Rb2NaBiF6
Space group Fm-3m (No. 225), 40 atoms in the conventional cell
Cell: a = 8.931 Å
Rb ×8 at 0.7500 0.7500 0.7500
Na ×4 at 0.5000 0.0000 0.0000
Bi ×4 at 0.5000 0.0000 0.5000
F ×24 at 0.2498 0.5000 0.5000
Volume 178.1 Å³ per formula unit, formation energy -632 kcal/mol
Same arrangement of atoms: Cs2LiLaBr6, Rb2HgBiF6, K2CuYF6, Ca2DyMnO6

* * *

Relaxed crystal structures (±3 kJ/mol per atom)

Bi2NbO5F
Space group Pca2_1 (No. 29), 36 atoms in the conventional cell
Cell: a = 5.400 Å, b = 16.410 Å, c = 5.393 Å
Nb ×4 at 0.0103 0.2502 0.0070; neighbours 5 O at 1.86–2.05 Å, 1 F at 2.16 Å
Bi ×4 at 0.5014 0.0765 0.0115; neighbours 5 O at 2.24–2.79 Å, 2 F at 2.55–2.74 Å
Bi ×4 at 0.4759 0.4224 0.9766; neighbours 6 O at 2.18–2.60 Å
O ×4 at 0.0699 0.3612 0.0346; neighbours 1 Nb at 1.86 Å, 2 Bi at 2.43–2.60 Å
O ×4 at 0.2599 0.4995 0.2456; neighbours 4 Bi at 2.18–2.47 Å
O ×4 at 0.2522 0.0040 0.2693; neighbours 4 Bi at 2.24–2.35 Å
O ×4 at 0.7164 0.2494 0.2419; neighbours 2 Nb at 1.88–2.03 Å
O ×4 at 0.2102 0.2178 0.3140; neighbours 2 Nb at 1.91–2.05 Å, 1 Bi at 2.79 Å
F ×4 at 0.5459 0.1199 0.5235; neighbours 1 Nb at 2.16 Å, 2 Bi at 2.55–2.74 Å
Volume 119.5 Å³ per formula unit, formation energy -1809 kJ/mol

Bi5O7F
Space group P-1 (No. 2), 26 atoms in the conventional cell
Cell: a = 4.243 Å, b = 8.724 Å, c = 12.353 Å, α = 75.88 °, β = 87.21 °, γ = 87.21 °
Bi ×2 at 0.2930 0.7495 0.2808; neighbours 4 O at 2.12–2.33 Å, 1 F at 2.51 Å
Bi ×2 at 0.7702 0.6668 0.5220; neighbours 5 O at 2.07–2.70 Å
Bi ×2 at 0.2563 0.5695 0.8547; neighbours 4 O at 2.08–2.36 Å
Bi ×2 at 0.2641 0.1326 0.0798; neighbours 4 O at 2.14–2.51 Å, 2 F at 2.53–2.59 Å
Bi ×2 at 0.7047 0.0726 0.3570; neighbours 7 O at 2.19–2.86 Å
O ×2 at 0.8053 0.7524 0.3408; neighbours 4 Bi at 2.17–2.86 Å
O ×2 at 0.2913 0.7190 0.4579; neighbours 3 Bi at 2.14–2.34 Å
O ×2 at 0.3206 0.6679 0.6844; neighbours 3 Bi at 2.08–2.70 Å
O ×2 at 0.3152 0.9982 0.2520; neighbours 3 Bi at 2.12–2.36 Å
O ×2 at 0.7226 0.6239 0.9009; neighbours 3 Bi at 2.19–2.36 Å
O ×2 at 0.7426 0.8915 0.5508; neighbours 4 Bi at 2.07–2.72 Å
O ×2 at 0.7979 0.1906 0.1350; neighbours 4 Bi at 2.13–2.70 Å
F ×2 at 0.9619 0.1362 0.9020; neighbours 3 Bi at 2.51–2.59 Å
Volume 221.3 Å³ per formula unit, formation energy -1610 kJ/mol

BiOF
Space group Pbcm (No. 57), 12 atoms in the conventional cell
Cell: a = 6.194 Å, b = 5.262 Å, c = 5.249 Å
Bi ×4 at 0.7921 0.9889 0.7500; neighbours 4 O at 2.23–2.29 Å, 4 F at 2.55–2.77 Å
O ×4 at 0.9979 0.2500 0.0000; neighbours 4 Bi at 2.23–2.29 Å
F ×4 at 0.6543 0.5327 0.7500; neighbours 4 Bi at 2.55–2.77 Å
Volume 42.8 Å³ per formula unit, formation energy -517 kJ/mol